Relaxed crystal structures (calculated, ±0.03 eV per atom)

### ZrS
Space group Fm-3m (No. 225), 8 atoms in the conventional cell
Cell: a = 5.185 Å
Zr ×4 at 0.0000 0.5000 0.0000; neighbours 6 S at 2.59 Å
S ×4 at 0.0000 0.0000 0.0000; neighbours 6 Zr at 2.59 Å
Volume 34.8 Å³ per formula unit, formation energy -3.16 eV per formula unit

### ZrS
Space group P4/nmm (No. 129), 4 atoms in the conventional cell, origin choice 2
Cell: a = 3.569 Å, c = 5.491 Å
Zr ×2 at 0.2500 0.2500 0.8128; neighbours 6 S at 2.60–2.81 Å
S ×2 at 0.2500 0.2500 0.3005; neighbours 6 Zr at 2.60–2.81 Å
Volume 35.0 Å³ per formula unit, formation energy -3.35 eV per formula unit

### Zr21S8
Space group I4/m (No. 87), 58 atoms in the conventional cell
Cell: a = 17.862 Å, c = 3.520 Å
Zr ×2 at 0.5000 0.5000 0.5000; neighbours 4 S at 2.65 Å
Zr ×8 at 0.0474 0.4153 0.5000; neighbours 1 S at 2.79 Å
Zr ×8 at 0.9673 0.7267 0.0000; neighbours 3 S at 2.58–2.70 Å
Zr ×8 at 0.8097 0.6048 0.0000; neighbours 2 S at 2.65 Å
Zr ×8 at 0.3001 0.3057 0.5000; neighbours 4 S at 2.62–2.77 Å
Zr ×8 at 0.6361 0.5458 0.0000; neighbours 4 S at 2.65–2.67 Å
S ×8 at 0.9331 0.8673 0.0000; neighbours 7 Zr at 2.58–2.67 Å
S ×8 at 0.1457 0.2938 0.5000; neighbours 8 Zr at 2.65–2.79 Å
Volume 561.4 Å³ per formula unit, formation energy -30.18 eV per formula unit

### Zr2S
Space group Pnnm (No. 58), 36 atoms in the conventional cell
Cell: a = 12.277 Å, b = 15.291 Å, c = 3.497 Å
Zr ×4 at 0.1561 0.9747 0.0000; neighbours 4 S at 2.63 Å
Zr ×4 at 0.0745 0.7505 0.0000; neighbours 5 S at 2.63–3.37 Å
Zr ×4 at 0.5860 0.9193 0.0000; neighbours 3 S at 2.64–2.82 Å
Zr ×4 at 0.4665 0.6098 0.0000; neighbours 3 S at 2.70–2.82 Å
Zr ×4 at 0.7964 0.7960 0.0000; neighbours 5 S at 2.62–2.67 Å
Zr ×4 at 0.8732 0.5818 0.0000; neighbours 4 S at 2.61–2.86 Å
S ×4 at 0.4214 0.7903 0.0000; neighbours 8 Zr at 2.64–2.82 Å
S ×4 at 0.2469 0.5785 0.0000; neighbours 9 Zr at 2.64–3.37 Å
S ×4 at 0.6800 0.6525 0.0000; neighbours 7 Zr at 2.61–2.70 Å
Volume 54.7 Å³ per formula unit, formation energy -3.82 eV per formula unit